## Crystal structures (computed, ±0.07 eV/atom)

YbPrRh2
Space group Fm-3m (No. 225), 16 atoms in the conventional cell
Cell: a = 6.841 Å
Yb ×4 at 0.0000 0.0000 0.0000
Pr ×4 at 0.5000 0.0000 0.0000
Rh ×8 at 0.7500 0.7500 0.2500
Volume 80.1 Å³ per formula unit, formation energy -0.622 eV/atom
Same arrangement of atoms: TaMn2Ga, UTc2Ga, TbNbRu2, MgHoRh2

Rb4MgH12Se8O24
Space group P1 (No. 1), 49 atoms in the conventional cell
Cell: a = 6.166 Å, b = 6.240 Å, c = 18.984 Å, α = 91.00 °, β = 92.22 °, γ = 96.70 °
Rb ×1 at 0.2455 0.0551 0.5812
Rb ×1 at 0.3141 0.4691 0.4173
Rb ×1 at 0.7052 0.6078 0.8714
Rb ×1 at 0.7114 0.9618 0.1170
Mg ×1 at 0.2321 0.6001 0.0100
H ×1 at 0.0449 0.2776 0.9315
H ×1 at 0.1078 0.9634 0.0356
H ×1 at 0.9015 0.6803 0.5099
H ×1 at 0.7626 0.2281 0.5057
H ×1 at 0.4550 0.8214 0.7265
H ×1 at 0.5322 0.7338 0.2682
H ×1 at 0.5760 0.2922 0.7391
H ×1 at 0.6311 0.2283 0.2597
H ×1 at 0.1429 0.4615 0.8815
H ×1 at 0.1647 0.8726 0.1110
H ×1 at 0.6858 0.9048 0.6133
H ×1 at 0.8141 0.6762 0.3882
Se ×1 at 0.2950 0.9871 0.8939
Se ×1 at 0.3795 0.3888 0.1255
Se ×1 at 0.7190 0.5488 0.6020
Se ×1 at 0.6880 0.0101 0.4102
Se ×1 at 0.2048 0.5250 0.7279
Se ×1 at 0.2539 0.9644 0.2691
Se ×1 at 0.8608 0.0720 0.7382
Se ×1 at 0.9120 0.5004 0.2521
O ×1 at 0.0439 0.0034 0.9235
O ×1 at 0.1376 0.3389 0.0790
O ×1 at 0.9592 0.6314 0.5552
O ×1 at 0.8596 0.1469 0.4776
O ×1 at 0.3879 0.3957 0.6876
O ×1 at 0.3915 0.2008 0.2923
O ×1 at 0.7173 0.8347 0.7500
O ×1 at 0.7279 0.6547 0.2222
O ×1 at 0.0793 0.4354 0.9289
O ×1 at 0.1022 0.8327 0.0626
O ×1 at 0.5963 0.7818 0.5865
O ×1 at 0.7638 0.7537 0.4312
O ×1 at 0.2710 0.5059 0.8133
O ×1 at 0.2933 0.9388 0.1832
O ×1 at 0.8321 0.1099 0.6517
O ×1 at 0.9096 0.5159 0.3397
O ×1 at 0.4042 0.8143 0.9487
O ×1 at 0.5059 0.5616 0.0678
O ×1 at 0.5821 0.3872 0.5431
O ×1 at 0.4489 0.0074 0.4432
O ×1 at 0.2949 0.7994 0.7135
O ×1 at 0.4268 0.7773 0.3032
O ×1 at 0.6905 0.2534 0.7738
O ×1 at 0.7755 0.2380 0.2363
Volume 724.7 Å³ per formula unit, formation energy -1.205 eV/atom

Nd6Fe13Ge
Space group I4/mcm (No. 140), 80 atoms in the conventional cell
Cell: a = 8.005 Å, c = 22.614 Å
Nd ×8 at 0.5000 0.5000 0.3894
Nd ×16 at 0.1656 0.6656 0.3089
Fe ×16 at 0.2080 0.0666 0.0000
Fe ×16 at 0.1782 0.6782 0.4389
Fe ×16 at 0.3856 0.8856 0.4026
Fe ×4 at 0.5000 0.0000 0.0000
Ge ×4 at 0.5000 0.5000 0.2500
Volume 362.3 Å³ per formula unit, formation energy -0.100 eV/atom
Same arrangement of atoms: Pr6Fe13Zn, Sm6Fe13Bi, Sm6Fe13Pb, Nd6Fe13Ag

Cu2EuO4
Space group C2/c (No. 15), 28 atoms in the conventional cell
Cell: a = 7.870 Å, b = 9.601 Å, c = 5.647 Å, β = 133.30 °
Eu ×4 at 0.5000 0.6244 0.7500
Cu ×4 at 0.0000 0.5000 0.0000
Cu ×4 at 0.2500 0.2500 0.5000
O ×8 at 0.2857 0.5752 0.9026
O ×8 at 0.8469 0.3208 0.8074
Volume 77.6 Å³ per formula unit, formation energy -1.763 eV/atom

SiCl2
Space group Pnma (No. 62), 12 atoms in the conventional cell
Cell: a = 6.486 Å, b = 3.938 Å, c = 12.608 Å
Si ×4 at 0.5944 0.2500 0.5126
Cl ×4 at 0.8321 0.2500 0.4064
Cl ×4 at 0.7030 0.2500 0.6646
Volume 80.5 Å³ per formula unit, formation energy -1.146 eV/atom

Na7Sn12
Space group P-1 (No. 2), 76 atoms in the conventional cell
Cell: a = 9.317 Å, b = 13.306 Å, c = 17.747 Å, α = 90.33 °, β = 90.35 °, γ = 90.04 °
Na ×2 at 0.1828 0.5950 0.5132
Na ×2 at 0.1874 0.9041 0.9879
Na ×2 at 0.5561 0.2282 0.5860
Na ×2 at 0.5605 0.2856 0.9285
Na ×2 at 0.2709 0.5886 0.7257
Na ×2 at 0.2685 0.9137 0.7799
Na ×2 at 0.1683 0.2444 0.5230
Na ×2 at 0.1999 0.2797 0.9802
Na ×2 at 0.5574 0.6046 0.5739
Na ×2 at 0.5582 0.8990 0.9258
Na ×2 at 0.2728 0.2547 0.7553
Na ×2 at 0.1407 0.9129 0.5073
Na ×2 at 0.1529 0.5759 0.9918
Na ×2 at 0.5988 0.9220 0.5532
Sn ×2 at 0.3524 0.4164 0.6029
Sn ×2 at 0.3564 0.0907 0.8982
Sn ×2 at 0.7206 0.5863 0.7410
Sn ×2 at 0.7205 0.9181 0.7593
Sn ×2 at 0.0615 0.4184 0.6631
Sn ×2 at 0.0619 0.0861 0.8429
Sn ×2 at 0.9000 0.5889 0.6121
Sn ×2 at 0.9015 0.9120 0.8891
Sn ×2 at 0.8898 0.9188 0.6273
Sn ×2 at 0.8791 0.5841 0.8765
Sn ×2 at 0.0619 0.0813 0.6780
Sn ×2 at 0.0703 0.4289 0.8282
Sn ×2 at 0.5286 0.7520 0.7507
Sn ×2 at 0.3497 0.0384 0.6260
Sn ×2 at 0.3695 0.4697 0.8796
Sn ×2 at 0.7136 0.2538 0.7534
Sn ×2 at 0.5250 0.4236 0.7403
Sn ×2 at 0.5255 0.0823 0.7607
Sn ×2 at 0.0626 0.7564 0.6715
Sn ×2 at 0.0681 0.7419 0.8364
Sn ×2 at 0.3518 0.8006 0.6192
Sn ×2 at 0.3665 0.6984 0.8853
Sn ×2 at 0.8920 0.2476 0.6240
Sn ×2 at 0.9009 0.2605 0.8809
Volume 550.0 Å³ per formula unit, formation energy -0.200 eV/atom

HfSn
Space group P2_13 (No. 198), 8 atoms in the conventional cell
Cell: a = 5.605 Å
Hf ×4 at 0.3564 0.1436 0.8564
Sn ×4 at 0.6563 0.8437 0.1563
Volume 44.0 Å³ per formula unit, formation energy -0.420 eV/atom
Same arrangement of atoms: PtAl, RhSn, PdHg, PdAl

PuOs3B2
Space group P6/mmm (No. 191), 6 atoms in the conventional cell
Cell: a = 5.537 Å, c = 2.976 Å
Pu ×1 at 0.0000 0.0000 0.0000
B ×2 at 0.3333 0.6667 0.0000
Os ×3 at 0.5000 0.5000 0.5000
Volume 79.0 Å³ per formula unit, formation energy -0.261 eV/atom
Same arrangement of atoms: CeIr3B2, PrRu3B2, EuRh3B2, NdRh3B2

---

## YbQRh2 (Fm-3m), Q = Ce, Sm, Gd, Tb, Dy and Ho (±1.2 kcal/mol per atom)

YbCeRh2: a 6.830 Å; volume per formula unit 79.7 Å³; Q–Rh distance 2.96 Å; formation energy from the elements -59 kcal/mol. YbSmRh2: a 6.782 Å; volume per formula unit 78.0 Å³; Q–Rh distance 2.94 Å; formation energy from the elements -61 kcal/mol. YbGdRh2: a 6.766 Å; volume per formula unit 77.4 Å³; Q–Rh distance 2.93 Å; formation energy from the elements -62 kcal/mol. YbTbRh2: a 6.742 Å; volume per formula unit 76.6 Å³; Q–Rh distance 2.92 Å; formation energy from the elements -66 kcal/mol. YbDyRh2: a 6.721 Å; volume per formula unit 75.9 Å³; Q–Rh distance 2.91 Å; formation energy from the elements -68 kcal/mol. YbHoRh2: a 6.707 Å; volume per formula unit 75.4 Å³; Q–Rh distance 2.90 Å; formation energy from the elements -70 kcal/mol.

---

## Crystal structures (±5 kJ/mol per atom)

### YbS2
Space group P4/nmm (No. 129), 6 atoms in the conventional cell
Cell: a = 3.770 Å, c = 7.829 Å
Yb ×2; neighbours 9 S at 2.76–2.87 Å
S ×2; neighbours 4 Yb at 2.87 Å
S ×2; neighbours 5 Yb at 2.76–2.78 Å
Volume 55.6 Å³ per formula unit, formation energy -484 kJ/mol

### LiBr
Space group P6_3mc (No. 186), 4 atoms in the conventional cell
Cell: a = 4.113 Å, c = 6.627 Å
Li ×2; neighbours 4 Br at 2.51 Å
Br ×2; neighbours 4 Li at 2.51 Å
Volume 48.5 Å³ per formula unit, formation energy -344 kJ/mol

### Zr2CoCuSn2
Space group P3m1 (No. 156), 6 atoms in the conventional cell
Cell: a = 4.335 Å, c = 6.728 Å
Zr ×1; neighbours 3 Cu at 2.78 Å, 6 Sn at 2.96–3.10 Å, 8 Zr at 3.25–4.34 Å, 3 Co at 3.37 Å
Zr ×1; neighbours 3 Co at 2.70 Å, 6 Sn at 3.00 Å, 8 Zr at 3.25–4.34 Å, 3 Cu at 3.38 Å
Co ×1; neighbours 4 Sn at 2.59–2.65 Å, 6 Zr at 2.70–3.37 Å
Cu ×1; neighbours 4 Sn at 2.58–2.79 Å, 6 Zr at 2.78–3.38 Å
Sn ×1; neighbours 3 Cu at 2.58 Å, 1 Co at 2.65 Å, 6 Zr at 3.00–3.10 Å
Sn ×1; neighbours 3 Co at 2.59 Å, 1 Cu at 2.79 Å, 6 Zr at 2.96–3.01 Å
Volume 109.5 Å³ per formula unit, formation energy -334 kJ/mol

### CuBrO2
Space group C2/m (No. 12), 8 atoms in the conventional cell
Cell: a = 6.365 Å, b = 2.878 Å, c = 5.861 Å, β = 93.33 °
Cu ×2; neighbours 4 O at 1.90 Å
Br ×2; neighbours 2 O at 2.00 Å, 2 Br at 2.88 Å
O ×4; neighbours 2 Cu at 1.90 Å, 1 Br at 2.00 Å
Volume 53.6 Å³ per formula unit, formation energy -88 kJ/mol

### Eu2MnPt7P3
Space group I-4m2 (No. 119), 26 atoms in the conventional cell
Cell: a = 4.056 Å, c = 26.692 Å
Eu ×4; neighbours 6 P at 3.04–3.10 Å, 9 Pt at 3.09–3.39 Å, 4 Eu at 4.06 Å
Mn ×2; neighbours 12 Pt at 2.79–2.87 Å
P ×4; neighbours 5 Pt at 2.33–2.41 Å, 4 Eu at 3.10 Å
P ×2; neighbours 4 Pt at 2.32 Å, 4 Eu at 3.04 Å
Pt ×4; neighbours 2 P at 2.41 Å, 6 Pt at 2.79–2.87 Å, 2 Mn at 2.79 Å, 2 Eu at 3.21 Å
Pt ×4; neighbours 2 P at 2.40 Å, 6 Pt at 2.80–2.87 Å, 2 Mn at 2.80 Å, 2 Eu at 3.19 Å
Pt ×4; neighbours 3 P at 2.32–2.33 Å, 5 Eu at 3.09–3.39 Å
Pt ×2; neighbours 8 Pt at 2.79 Å, 4 Mn at 2.87 Å
Volume 219.6 Å³ per formula unit, formation energy -1076 kJ/mol

### Li3Ga2
Space group R-3m (No. 166), 15 atoms in the conventional cell
Cell: a = 4.330 Å, c = 13.769 Å
Li ×6; neighbours 7 Ga at 2.65–3.08 Å, 7 Li at 2.66–3.16 Å
Li ×3; neighbours 6 Li at 2.68 Å, 8 Ga at 2.76–3.10 Å
Ga ×6; neighbours 11 Li at 2.65–3.10 Å, 3 Ga at 2.67 Å
Volume 74.5 Å³ per formula unit, formation energy -158 kJ/mol